## Crystal structures (calculated, ±0.05 eV/atom)

### Ba2MgTmRuO6
Space group Immm (No. 71), 22 atoms in the conventional cell
Cell: a = 5.815 Å, b = 5.985 Å, c = 9.058 Å
Ba ×4 at 0.0000 0.0000 0.6911; neighbours 12 O at 2.80–3.43 Å
Tm ×2 at 0.5000 0.0000 0.0000; neighbours 6 O at 2.13–2.37 Å
Mg ×2 at 0.5000 0.5000 0.5000; neighbours 4 O at 1.98 Å
Ru ×2 at 0.0000 0.5000 0.0000; neighbours 6 O at 2.04–2.16 Å
O ×8 at 0.7309 0.2575 0.5000; neighbours 1 Mg at 1.98 Å, 1 Ru at 2.04 Å, 1 Tm at 2.13 Å, 4 Ba at 2.80–3.43 Å
O ×4 at 0.5000 0.0000 0.7381; neighbours 1 Ru at 2.16 Å, 1 Tm at 2.37 Å, 4 Ba at 2.94–3.06 Å
Volume 157.6 Å³ per formula unit, formation energy -2.483 eV/atom

### Mo8H56P9N12ClO56
Space group P-4 (No. 81), 142 atoms in the conventional cell
Cell: a = 9.669 Å, c = 14.436 Å
Mo ×4 at 0.6438 0.8716 0.3406; neighbours 6 O at 1.70–2.19 Å
Mo ×4 at 0.1493 0.6209 0.3092; neighbours 6 O at 1.71–2.19 Å
P ×4 at 0.1456 0.3200 0.1951; neighbours 4 O at 1.52–1.55 Å
P ×4 at 0.1517 0.3615 0.7985; neighbours 4 O at 1.51–1.58 Å
P ×1 at 0.0000 0.0000 0.0000; neighbours 4 O at 1.54 Å
H ×4 at 0.0861 0.0087 0.6946; neighbours 1 N at 1.02 Å
H ×4 at 0.5869 0.4940 0.2153; neighbours 1 N at 1.02 Å
H ×4 at 0.1829 0.5562 0.0923; neighbours 1 N at 1.03 Å
H ×4 at 0.8314 0.1646 0.9152; neighbours 1 O at 1.02 Å
H ×4 at 0.1191 0.3995 0.5423; neighbours 1 N at 1.03 Å
H ×4 at 0.9941 0.0872 0.7751; neighbours 1 N at 1.02 Å
H ×4 at 0.7423 0.6303 0.4746; neighbours 1 N at 1.02 Å
H ×4 at 0.6100 0.7169 0.9948; neighbours 1 N at 1.03 Å
H ×4 at 0.1866 0.2400 0.5364; neighbours 1 N at 1.03 Å
H ×4 at 0.5066 0.5855 0.2971; neighbours 1 N at 1.02 Å
H ×4 at 0.1522 0.5061 0.9824; neighbours 1 N at 1.03 Å
H ×4 at 0.8967 0.6948 0.4463; neighbours 1 N at 1.02 Å
H ×4 at 0.0770 0.2560 0.9218; neighbours 1 O at 1.01 Å
H ×4 at 0.3292 0.1213 0.9852; neighbours 1 N at 1.02 Å
N ×4 at 0.6708 0.1676 0.5001; neighbours 4 H at 1.02 Å
N ×4 at 0.4133 0.1834 0.9762; neighbours 4 H at 1.02 Å
N ×2 at 0.5000 0.5000 0.7446; neighbours 4 H at 1.02 Å
N ×2 at 0.0000 0.0000 0.7355; neighbours 4 H at 1.02 Å
Cl ×1 at 0.5000 0.5000 0.0000
O ×4 at 0.5146 0.8344 0.2185; neighbours 1 P at 1.51 Å, 1 Mo at 2.19 Å
O ×4 at 0.1013 0.7664 0.3702; neighbours 1 Mo at 1.72 Å
O ×4 at 0.2905 0.9660 0.2518; neighbours 1 P at 1.51 Å, 1 Mo at 2.12 Å
O ×4 at 0.2878 0.2873 0.7745; neighbours 1 P at 1.54 Å, 1 Mo at 2.00 Å
O ×4 at 0.9892 0.3124 0.1982; neighbours 1 P at 1.52 Å, 1 Mo at 2.18 Å
O ×4 at 0.2414 0.0769 0.4232; neighbours 1 Mo at 1.70 Å
O ×4 at 0.8698 0.9781 0.0599; neighbours 1 P at 1.54 Å
O ×4 at 0.4495 0.2698 0.6186; neighbours 1 Mo at 1.71 Å
O ×2 at 0.5000 0.0000 0.3770; neighbours 2 Mo at 1.94 Å
O ×4 at 0.1964 0.2671 0.0993; neighbours 1 H at 1.02 Å, 1 P at 1.55 Å
O ×4 at 0.7703 0.2065 0.7277; neighbours 1 P at 1.53 Å, 1 Mo at 2.01 Å
O ×4 at 0.7253 0.4278 0.6117; neighbours 1 Mo at 1.72 Å
O ×4 at 0.8713 0.6563 0.9059; neighbours 1 H at 1.01 Å, 1 P at 1.58 Å
O ×4 at 0.5325 0.2000 0.7975; neighbours 1 P at 1.52 Å, 1 Mo at 2.19 Å
O ×2 at 0.0000 0.5000 0.3405; neighbours 2 Mo at 1.91 Å
Volume 1349.6 Å³ per formula unit, formation energy -1.411 eV/atom